AX2, space group R-3m: formation energy in kJ/mol (calculated, ±3 kJ/mol per atom)

| A \ X | Cl | Br | I |
| --- | --- | --- | --- |
| Mn | -494 | -383 |  |
| Ni | -312 | -205 | -98 |
| Zn |  | -306 | -190 |

* * *

CaAX2, space group Fm-3m: lattice parameter a in Å (±0.7%)

| A \ X | Zn | Cd | Hg |
| --- | --- | --- | --- |
| La | 7.43 | 7.71 |  |
| Pr |  | 7.62 | 7.50 |
| Nd | 7.30 |  | 7.48 |
| Pm | 7.27 | 7.57 | 7.46 |
| Dy | 7.18 |  | 7.37 |
| Tm |  | 7.44 | 7.32 |

* * *

BaA2XS5, space group I4/mcm: formation energy in eV per formula unit (±0.03 eV per atom)

A \ X	Mn	Fe	Co	Zn
La	-19.83		-18.55	-19.66
Ce	-19.66	-18.51	-18.41	-19.49
Pr	-19.45	-18.29	-18.21	-19.26
Nd	-19.40	-18.26	-18.17	-19.21